Solid-state reactions, energies at 0 K (calculated)

2 KBr + PdBr2 = K2PdBr4
Formation energies (kJ/mol): KBr -387; PdBr2 -112; K2PdBr4 -901.
ΔE = 1×(-901) − 2×(-387) − 1×(-112) = -15 ± 5 kJ/mol

Au2O3 + 4 SeO2 = Au2Se4O11
Formation energies (kJ/mol): Au2O3 -31; SeO2 -230; Au2Se4O11 -1013.
ΔE = 1×(-1013) − 1×(-31) − 4×(-230) = -62 ± 50 kJ/mol

7 NiF2 + 2 BaF2 = Ba2Ni7F18
Formation energies (kJ/mol): NiF2 -660.0; BaF2 -1213.9; Ba2Ni7F18 -7089.4.
ΔE = 1×(-7089.4) − 7×(-660.0) − 2×(-1213.9) ≈ -42 ± 19 kJ/mol


Ag2S + 5 Nd2S3 → 2 AgNd5S8   0.22 ± 0.6 eV
2 LaCl3 + BaCl2 → BaLa2Cl8   0.38 ± 0.08 eV
2 WO3 + CeO2 → CeW2O8   0.45 ± 0.18 eV
K2O + 9 Al2O3 → 2 KAl9O14   -1.86 ± 0.7 eV
EuO + Ho2O3 → EuHo2O4   -0.03 ± 0.12 eV
Li2Se + Rb2Se → 2 RbLiSe   -0.30 ± 0.18 eV
AlF3 + 2 TlF → Tl2AlF5   -0.31 ± 0.06 eV
3 B2O3 + Nd2O3 → 2 NdB3O6   -3.10 ± 0.3 eV


3 WO3 + Ce2O3 = Ce2W3O12   -227 ± 30 kJ/mol
5 Y2O3 + 3 Gd2O3 = 2 Gd3Y5O12   25 ± 60 kJ/mol
3 TiO2 + Na2O = Na2Ti3O7   -222 ± 19 kJ/mol
AlF3 + MnF2 = MnAlF5   8 ± 5 kJ/mol
3 Na2O + BeO = Na6BeO4   -4 ± 18 kJ/mol
Al2O3 + 2 Lu2O3 = Lu4Al2O9   26 ± 20 kJ/mol
3 CrO3 + Tl2O3 = Tl2Cr3O12   -42 ± 30 kJ/mol
Pr2Te3 + Na2Te = 2 NaPrTe2   -50 ± 20 kJ/mol
Bi2O3 + TeO2 = Bi2TeO5   -48 ± 20 kJ/mol
Na2Se + K2Se = 2 KNaSe   -20 ± 17 kJ/mol


AlBr3 + SeBr4 → AlSeBr7
Formation energies (kJ/mol): AlBr3 -497; SeBr4 -49; AlSeBr7 -582.
ΔE = 1×(-582) − 1×(-497) − 1×(-49) = -36 ± 30 kJ/mol

3 K2S + CoS → K6CoS4
Formation energies (kJ/mol): K2S -363; CoS -83; K6CoS4 -1243.
ΔE = 1×(-1243) − 3×(-363) − 1×(-83) = -71 ± 20 kJ/mol

2 MnO2 + EuO → EuMn2O5
Formation energies (kJ/mol): MnO2 -530.3; EuO -596.2; EuMn2O5 -1953.1.
ΔE = 1×(-1953.1) − 2×(-530.3) − 1×(-596.2) ≈ -296 ± 13 kJ/mol

MnSe + ZnSe → ZnMnSe2
Formation energies (kJ/mol): MnSe -185; ZnSe -178; ZnMnSe2 -357.
ΔE = 1×(-357) − 1×(-185) − 1×(-178) = 6 ± 12 kJ/mol

Bi2Se3 + 3 Cs2Se → 2 Cs3BiSe3
Formation energies (kJ/mol): Bi2Se3 -147; Cs2Se -374; Cs3BiSe3 -746.
ΔE = 2×(-746) − 1×(-147) − 3×(-374) = -223 ± 40 kJ/mol

3 CrN + Ca3N2 → Ca3Cr3N5
Formation energies (kJ/mol): CrN -116.75; Ca3N2 -406.76; Ca3Cr3N5 -770.54.
ΔE = 1×(-770.54) − 3×(-116.75) − 1×(-406.76) ≈ -14 ± 40 kJ/mol

Bi2O3 + 2 Na2O → Na4Bi2O5
Formation energies (kJ/mol): Bi2O3 -572; Na2O -414; Na4Bi2O5 -1618.
ΔE = 1×(-1618) − 1×(-572) − 2×(-414) = -218 ± 18 kJ/mol

2 BaO + 3 As2O3 → Ba2As6O11
Formation energies (kJ/mol): BaO -553; As2O3 -665; Ba2As6O11 -3484.
ΔE = 1×(-3484) − 2×(-553) − 3×(-665) = -383 ± 30 kJ/mol


MnS + 2 Yb2S3 -> Yb4MnS7
Formation energies (kJ/mol): MnS -219; Yb2S3 -986; Yb4MnS7 -2216.
ΔE = 1×(-2216) − 1×(-219) − 2×(-986) = -25 ± 30 kJ/mol

2 YF3 + NaF -> NaY2F7
Formation energies (kJ/mol): YF3 -1734.3; NaF -576.3; NaY2F7 -4001.7.
ΔE = 1×(-4001.7) − 2×(-1734.3) − 1×(-576.3) ≈ 43 ± 7 kJ/mol

3 Na2O + NiO -> Na6NiO4
Formation energies (kJ/mol): Na2O -414; NiO -237; Na6NiO4 -1467.
ΔE = 1×(-1467) − 3×(-414) − 1×(-237) = 12 ± 18 kJ/mol

WO3 + 3 Lu2O3 -> Lu6WO12
Formation energies (kJ/mol): WO3 -850.9; Lu2O3 -1917.4; Lu6WO12 -6724.8.
ΔE = 1×(-6724.8) − 1×(-850.9) − 3×(-1917.4) ≈ -122 ± 30 kJ/mol

PCl5 + ReCl4 -> RePCl9
Formation energies (kJ/mol): PCl5 -437; ReCl4 -341; RePCl9 -852.
ΔE = 1×(-852) − 1×(-437) − 1×(-341) = -74 ± 8 kJ/mol

NbCl5 + SeCl4 -> NbSeCl9
Formation energies (kJ/mol): NbCl5 -810; SeCl4 -194; NbSeCl9 -1011.
ΔE = 1×(-1011) − 1×(-810) − 1×(-194) = -7 ± 30 kJ/mol


3 K2Te + CdTe → K6CdTe4
Formation energies (kJ/mol): K2Te -343; CdTe -103; K6CdTe4 -1196.
ΔE = 1×(-1196) − 3×(-343) − 1×(-103) = -64 ± 30 kJ/mol

2 TiO2 + Sc2O3 → Sc2Ti2O7
Formation energies (kJ/mol): TiO2 -948.7; Sc2O3 -1922.5; Sc2Ti2O7 -3798.9.
ΔE = 1×(-3798.9) − 2×(-948.7) − 1×(-1922.5) ≈ 21 ± 18 kJ/mol

K2O + SO2 → K2SO3
Formation energies (kJ/mol): K2O -350; SO2 -339; K2SO3 -1129.
ΔE = 1×(-1129) − 1×(-350) − 1×(-339) = -440 ± 13 kJ/mol

3 Cs2O + 5 As2O3 → 2 Cs3As5O9
Formation energies (kJ/mol): Cs2O -339.2; As2O3 -665.4; Cs3As5O9 -2684.8.
ΔE = 2×(-2684.8) − 3×(-339.2) − 5×(-665.4) ≈ -1025 ± 50 kJ/mol